Relaxed crystal structure (computed, ±0.7 kcal/mol per atom)

SiO2
Space group Pmma (No. 51), 30 atoms in the conventional cell
Cell: a = 13.784 Å, b = 6.892 Å, c = 6.393 Å
Si ×4; neighbours 4 O at 1.59–1.61 Å
Si ×4; neighbours 4 O at 1.59–1.61 Å
Si ×2; neighbours 4 O at 1.61 Å
O ×2; neighbours 2 Si at 1.59 Å
O ×8; neighbours 2 Si at 1.61 Å
O ×4; neighbours 2 Si at 1.61 Å
O ×2; neighbours 2 Si at 1.59 Å
O ×4; neighbours 2 Si at 1.61 Å
Volume 60.7 Å³ per formula unit, formation energy -217 kcal/mol